Relaxed crystal structure (computed, from a machine-learned potential, ±0.03 eV per atom)

SmBi2IO4
Space group P4/mmm (No. 123), 8 atoms in the conventional cell
Cell: a = 3.922 Å, c = 9.521 Å
Sm ×1; neighbours 8 O at 2.42 Å
Bi ×2; neighbours 4 O at 2.24 Å, 4 I at 3.59 Å
I ×1; neighbours 8 Bi at 3.59 Å
O ×4; neighbours 2 Bi at 2.24 Å, 2 Sm at 2.42 Å
Volume 146.5 Å³ per formula unit, formation energy -16.18 eV per formula unit
Same arrangement of atoms: YbBi2BrO4, TmBi2BrO4, TmBi2IO4, GdBi2IO4

Relaxed crystal structures (±0.05 eV/atom)

### Mg14NiCO16
Space group P4mm (No. 99), 32 atoms in the conventional cell
Cell: a = 8.497 Å, c = 4.133 Å
Mg ×2 at 0.5000 0.0000 0.0029
Mg ×4 at 0.5000 0.7473 0.5020
Mg ×4 at 0.0000 0.7364 0.5049
Mg ×4 at 0.7525 0.7525 0.0015
Ni ×1 at 0.5000 0.5000 0.0020
C ×1 at 0.0000 0.0000 0.0683
O ×4 at 0.7482 0.5000 0.0021
O ×4 at 0.7349 0.0000 0.0016
O ×4 at 0.7537 0.7537 0.5020
O ×1 at 0.5000 0.5000 0.5020
O ×2 at 0.5000 0.0000 0.5024
O ×1 at 0.0000 0.0000 0.3611
Volume 298.4 Å³ per formula unit, formation energy -2.737 eV/atom
Same arrangement of atoms: Mg14ZnCO16

---

### HgMn2C10O10
Space group P2_1/c (No. 14), 46 atoms in the conventional cell
Cell: a = 6.335 Å, b = 6.105 Å, c = 18.395 Å, β = 94.79 °
Mn ×4 at 0.8141 0.6570 0.3792
Hg ×2 at 0.0000 0.5000 0.5000
C ×4 at 0.6804 0.7716 0.2959
C ×4 at 0.7599 0.8897 0.4388
C ×4 at 0.0753 0.7791 0.3649
C ×4 at 0.8954 0.4000 0.3366
C ×4 at 0.5776 0.5112 0.4064
O ×4 at 0.5969 0.8433 0.2437
O ×4 at 0.7295 0.0364 0.4754
O ×4 at 0.2349 0.8562 0.3553
O ×4 at 0.9413 0.2399 0.3097
O ×4 at 0.4310 0.4186 0.4220
Volume 354.5 Å³ per formula unit, formation energy -0.791 eV/atom

---

### Na4Al2Ti2Si3S3O24
Space group P1 (No. 1), 114 atoms in the conventional cell
Cell: a = 8.557 Å, b = 8.561 Å, c = 21.568 Å, α = 89.25 °, β = 89.32 °, γ = 60.64 °
Na: neighbours 6 to 8 O at 2.22–3.03 Å
Ti: neighbours 6 O at 1.75–2.31 Å
Al: neighbours 4 to 6 O at 1.71–2.25 Å
Si: neighbours 4 O at 1.57–1.69 Å
S: neighbours 4 O at 1.44–1.51 Å
O: neighbours 0 to 1 Si at 1.57–1.69 Å, 0 to 1 Al at 1.71–2.25 Å, 0 to 2 Na at 2.22–3.03 Å, 0 to 1 S at 1.44–1.51 Å, 0 to 1 Ti at 1.75–2.31 Å
Volume 459.0 Å³ per formula unit, formation energy -2.572 eV/atom

---

### ZnMnN2
Space group Pc (No. 7), 16 atoms in the conventional cell
Cell: a = 5.181 Å, b = 5.543 Å, c = 8.190 Å, β = 129.03 °
Mn ×2 at 0.1225 0.3267 0.1263
Mn ×2 at 0.3682 0.1706 0.8716
Zn ×2 at 0.6214 0.3437 0.6250
Zn ×2 at 0.8723 0.1666 0.3774
N ×2 at 0.2336 0.3657 0.6319
N ×2 at 0.4580 0.1685 0.3560
N ×2 at 0.7707 0.3191 0.1183
N ×2 at 0.0133 0.1801 0.8935
Volume 45.7 Å³ per formula unit, formation energy -0.034 eV/atom